# Relaxed crystal structures (computed, ±0.05 eV per atom)

VCr2Si6
Space group C222 (No. 21), 18 atoms in the conventional cell
Cell: a = 4.479 Å, b = 7.716 Å, c = 6.322 Å
V ×2 at 0.5000 0.0000 0.0000
Cr ×4 at 0.2500 0.7500 0.6648
Si ×4 at 0.5000 0.3353 0.0000
Si ×8 at 0.2465 0.0827 0.6660
Volume 109.2 Å³ per formula unit, formation energy -2.94 eV per formula unit

Ca5Ge3H
Space group I4/mcm (No. 140), 36 atoms in the conventional cell
Cell: a = 7.685 Å, c = 14.492 Å
Ca ×4 at 0.5000 0.5000 0.5000
Ca ×16 at 0.1664 0.6664 0.3505
Ge ×4 at 0.5000 0.5000 0.2500
Ge ×8 at 0.8823 0.3823 0.0000
H ×4 at 0.0000 0.5000 0.2500
Volume 214.0 Å³ per formula unit, formation energy -5.99 eV per formula unit

LiCuHo2Si4O12
Space group P1 (No. 1), 20 atoms in the conventional cell
Cell: a = 5.161 Å, b = 7.083 Å, c = 7.531 Å, α = 65.69 °, β = 84.07 °, γ = 76.93 °
Li ×1 at 0.4696 0.1915 0.5930
Ho ×1 at 0.0303 0.7783 0.4342
Ho ×1 at 0.9663 0.2278 0.5524
Cu ×1 at 0.0165 0.0013 0.9989
Si ×1 at 0.6022 0.5899 0.2141
Si ×1 at 0.3904 0.4151 0.7863
Si ×1 at 0.4758 0.1762 0.2224
Si ×1 at 0.5277 0.8119 0.7792
O ×1 at 0.3377 0.7419 0.2361
O ×1 at 0.6505 0.2697 0.7443
O ×1 at 0.3275 0.3323 0.0170
O ×1 at 0.6722 0.6543 0.9837
O ×1 at 0.1592 0.4280 0.6487
O ×1 at 0.8502 0.5652 0.3409
O ×1 at 0.2737 0.9920 0.7871
O ×1 at 0.7466 0.0226 0.1994
O ×1 at 0.5667 0.3348 0.3126
O ×1 at 0.4129 0.6651 0.6968
O ×1 at 0.2487 0.0772 0.3764
O ×1 at 0.7474 0.9287 0.6264
Volume 244.4 Å³ per formula unit, formation energy -61.60 eV per formula unit

Na3ScZrSiP2O12
Space group Cc (No. 9), 80 atoms in the conventional cell
Cell: a = 15.514 Å, b = 9.004 Å, c = 8.971 Å, β = 124.42 °
Na ×4 at 0.2552 0.7131 0.9919
Na ×4 at 0.0035 0.6057 0.7553
Na ×4 at 0.6718 0.4312 0.2244
Zr ×4 at 0.8989 0.7557 0.9475
Sc ×4 at 0.1018 0.7434 0.5602
Si ×4 at 0.1427 0.3939 0.7360
P ×4 at 0.0044 0.9533 0.7675
P ×4 at 0.8538 0.3936 0.7664
O ×4 at 0.1494 0.5718 0.7386
O ×4 at 0.8479 0.5654 0.7682
O ×4 at 0.9506 0.0626 0.6068
O ×4 at 0.5622 0.5406 0.9427
O ×4 at 0.7541 0.3334 0.7382
O ×4 at 0.2453 0.3115 0.7665
O ×4 at 0.8637 0.3577 0.6078
O ×4 at 0.1230 0.3431 0.8861
O ×4 at 0.9481 0.3355 0.9432
O ×4 at 0.0431 0.3301 0.5431
O ×4 at 0.0824 0.8568 0.7588
O ×4 at 0.9184 0.8542 0.7509
Volume 258.5 Å³ per formula unit, formation energy -60.62 eV per formula unit

LaTi6O12
Space group C2 (No. 5), 76 atoms in the conventional cell
Cell: a = 13.407 Å, b = 8.896 Å, c = 9.304 Å, β = 129.00 °
La ×2 at 0.0000 0.2383 0.0000
La ×2 at 0.5000 0.2607 0.0000
Ti ×4 at 0.6402 0.3304 0.4659
Ti ×4 at 0.3410 0.4945 0.1802
Ti ×4 at 0.6617 0.8411 0.8210
Ti ×4 at 0.8617 0.1683 0.5342
Ti ×4 at 0.3630 0.0008 0.5415
Ti ×4 at 0.3374 0.1688 0.1785
O ×4 at 0.1733 0.0013 0.3602
O ×4 at 0.2074 0.6730 0.0704
O ×4 at 0.1278 0.9996 0.5886
O ×4 at 0.8725 0.3263 0.4080
O ×4 at 0.3010 0.8322 0.9346
O ×4 at 0.5325 0.3299 0.7597
O ×4 at 0.0370 0.1723 0.7581
O ×4 at 0.5402 0.9966 0.7546
O ×4 at 0.1674 0.3220 0.3431
O ×4 at 0.1681 0.6765 0.3413
O ×4 at 0.7033 0.4935 0.0698
O ×4 at 0.6276 0.1734 0.5901
Volume 215.6 Å³ per formula unit, formation energy -62.06 eV per formula unit

Cu4Ga
Space group R-3m (No. 166), 15 atoms in the conventional cell
Cell: a = 2.637 Å, c = 30.984 Å
Ga ×3 at 0.3333 0.6667 0.6667
Cu ×6 at 0.6667 0.3333 0.9315
Cu ×6 at 0.3333 0.6667 0.8660
Volume 62.2 Å³ per formula unit, formation energy 0.03 eV per formula unit

* * *

# Relaxed crystal structures (±1.2 kcal/mol per atom)

PtHg
Space group P4/mmm (No. 123), 2 atoms in the conventional cell
Cell: a = 2.970 Å, c = 3.847 Å
Hg ×1 at 0.5000 0.5000 0.0000
Pt ×1 at 0.0000 0.0000 0.5000
Volume 33.9 Å³ per formula unit, formation energy -5 kcal/mol

Tl2Cu2S3
Space group Pnma (No. 62), 28 atoms in the conventional cell
Cell: a = 12.354 Å, b = 3.965 Å, c = 12.175 Å
Tl ×4 at 0.8263 0.2500 0.4206
Tl ×4 at 0.9381 0.2500 0.7453
Cu ×4 at 0.7942 0.2500 0.1537
Cu ×4 at 0.5741 0.2500 0.5243
S ×4 at 0.8709 0.2500 0.9407
S ×4 at 0.6111 0.2500 0.1234
S ×4 at 0.6394 0.2500 0.7117
Volume 149.1 Å³ per formula unit, formation energy -50 kcal/mol

Mg14CuSn
Space group Amm2 (No. 38), 32 atoms in the conventional cell
Cell: a = 10.105 Å, b = 6.344 Å, c = 10.838 Å
Mg ×2 at 0.0000 0.5000 0.6652
Mg ×2 at 0.0000 0.0000 0.6645
Mg ×4 at 0.5000 0.2512 0.9079
Mg ×4 at 0.0000 0.2518 0.9177
Mg ×8 at 0.2637 0.2423 0.0856
Mg ×4 at 0.2559 0.5000 0.8316
Mg ×4 at 0.2482 0.0000 0.8344
Cu ×2 at 0.5000 0.5000 0.6804
Sn ×2 at 0.5000 0.0000 0.6656
Volume 347.4 Å³ per formula unit, formation energy -1 kcal/mol

TlTaSe3
Space group P2_1/c (No. 14), 20 atoms in the conventional cell
Cell: a = 3.598 Å, b = 14.658 Å, c = 9.516 Å, β = 90.38 °
Ta ×4 at 0.7140 0.4294 0.1622
Tl ×4 at 0.2480 0.1718 0.0156
Se ×4 at 0.7577 0.6009 0.0300
Se ×4 at 0.7380 0.2785 0.2538
Se ×4 at 0.7515 0.0019 0.1794
Volume 125.5 Å³ per formula unit, formation energy -82 kcal/mol

Mg3TiH8
Space group Pm-3m (No. 221), 12 atoms in the conventional cell
Cell: a = 4.597 Å
Mg ×3 at 0.5000 0.5000 0.0000
Ti ×1 at 0.0000 0.0000 0.0000
H ×8 at 0.2444 0.2444 0.7556
Volume 97.2 Å³ per formula unit, formation energy -60 kcal/mol

KNa3Al4Ge4O16
Space group P2_1 (No. 4), 56 atoms in the conventional cell
Cell: a = 10.077 Å, b = 8.619 Å, c = 10.100 Å, β = 119.03 °
K ×2 at 0.4969 0.5769 0.9933
Na ×2 at 0.4726 0.5997 0.5957
Na ×2 at 0.0472 0.5598 0.9889
Na ×2 at 0.9409 0.5686 0.4296
Al ×2 at 0.1780 0.7591 0.7677
Al ×2 at 0.5939 0.7222 0.3440
Al ×2 at 0.2609 0.2586 0.0777
Al ×2 at 0.8376 0.3091 0.6525
Ge ×2 at 0.1731 0.4024 0.7437
Ge ×2 at 0.4144 0.9275 0.6795
Ge ×2 at 0.1749 0.3195 0.3321
Ge ×2 at 0.2651 0.8816 0.0993
O ×2 at 0.7746 0.2421 0.0392
O ×2 at 0.5461 0.3589 0.7592
O ×2 at 0.0177 0.2813 0.3507
O ×2 at 0.0211 0.8943 0.3750
O ×2 at 0.8968 0.1090 0.6791
O ×2 at 0.7657 0.0833 0.2790
O ×2 at 0.1342 0.2967 0.1463
O ×2 at 0.1432 0.8682 0.1736
O ×2 at 0.7602 0.5650 0.9798
O ×2 at 0.6601 0.3343 0.4995
O ×2 at 0.7850 0.8889 0.0687
O ×2 at 0.2761 0.9089 0.7413
O ×2 at 0.6638 0.7199 0.5398
O ×2 at 0.7579 0.0129 0.6076
O ×2 at 0.2619 0.2532 0.7013
O ×2 at 0.4506 0.2831 0.2082
Volume 383.5 Å³ per formula unit, formation energy -1539 kcal/mol

H5N2F
Space group P2_12_12_1 (No. 19), 64 atoms in the conventional cell
Cell: a = 4.545 Å, b = 8.100 Å, c = 12.295 Å
H ×4 at 0.2443 0.0501 0.5040
H ×4 at 0.2888 0.8715 0.5714
H ×4 at 0.7251 0.9584 0.6360
H ×4 at 0.7210 0.9692 0.4975
H ×4 at 0.4014 0.3381 0.6938
H ×4 at 0.1819 0.3535 0.4223
H ×4 at 0.0376 0.3383 0.6944
H ×4 at 0.0964 0.8601 0.3295
H ×4 at 0.4734 0.8588 0.3266
H ×4 at 0.2754 0.9212 0.2152
N ×4 at 0.3219 0.9965 0.5742
N ×4 at 0.6372 0.0198 0.5690
N ×4 at 0.2200 0.3276 0.7434
N ×4 at 0.2179 0.1585 0.7812
F ×4 at 0.7213 0.3309 0.6141
F ×4 at 0.7172 0.1477 0.8931
Volume 56.6 Å³ per formula unit, formation energy -102 kcal/mol

Cr2Te4O11
Space group P2_1/c (No. 14), 34 atoms in the conventional cell
Cell: a = 6.958 Å, b = 7.562 Å, c = 9.698 Å, β = 99.80 °
Cr ×4 at 0.3186 0.4982 0.8846
Te ×4 at 0.1428 0.1406 0.6765
Te ×4 at 0.6746 0.1395 0.9142
O ×4 at 0.1559 0.3525 0.9862
O ×4 at 0.5632 0.3594 0.9503
O ×4 at 0.4698 0.6305 0.7640
O ×4 at 0.1265 0.6868 0.8422
O ×4 at 0.2074 0.3784 0.7104
O ×2 at 0.5000 0.0000 0.0000
Volume 251.4 Å³ per formula unit, formation energy -584 kcal/mol